Crystal structures (computed, ±0.05 eV/atom)

K2AlCPO7
Space group P2_1/m (No. 11), 24 atoms in the conventional cell
Cell: a = 5.352 Å, b = 6.524 Å, c = 9.498 Å, β = 90.79 °
K ×4 at 0.2450 0.4697 0.7624; neighbours 8 O at 2.45–3.53 Å
Al ×2 at 0.7722 0.7500 0.6399; neighbours 6 O at 1.83–2.00 Å
P ×2 at 0.7297 0.2500 0.5619; neighbours 4 O at 1.53–1.55 Å
C ×2 at 0.7274 0.7500 0.8869; neighbours 3 O at 1.23–1.31 Å
O ×2 at 0.3042 0.2500 0.9849; neighbours 1 C at 1.23 Å, 2 K at 2.57 Å
O ×2 at 0.9417 0.7500 0.8242; neighbours 1 C at 1.30 Å, 1 Al at 1.96 Å, 2 K at 2.52 Å
O ×2 at 0.5462 0.7500 0.7925; neighbours 1 C at 1.31 Å, 1 Al at 1.90 Å, 2 K at 2.45 Å
O ×4 at 0.7700 0.4437 0.6503; neighbours 1 P at 1.53 Å, 1 Al at 2.00 Å, 2 K at 2.75–3.02 Å
O ×2 at 0.0851 0.7500 0.5607; neighbours 1 P at 1.54 Å, 1 Al at 1.84 Å, 2 K at 2.78 Å
O ×2 at 0.4568 0.2500 0.5056; neighbours 1 P at 1.55 Å, 1 Al at 1.83 Å, 4 K at 3.06–3.53 Å
Volume 165.8 Å³ per formula unit, formation energy -2.489 eV/atom

La3AlC
Space group Cm (No. 8), 10 atoms in the conventional cell
Cell: a = 7.395 Å, b = 7.368 Å, c = 5.154 Å, β = 90.04 °
La ×4 at 0.7461 0.2493 0.4993; neighbours 2 C at 2.48–2.74 Å, 10 La at 3.65–5.15 Å, 4 Al at 3.66 Å
La ×2 at 0.4914 0.0000 0.0006; neighbours 2 C at 2.57–2.60 Å, 10 La at 3.65–5.15 Å, 4 Al at 3.66–3.74 Å
Al ×2 at 0.9967 0.0000 0.0005; neighbours 12 La at 3.66–3.74 Å
C ×2 at 0.5202 0.0000 0.4976; neighbours 6 La at 2.48–2.74 Å
Volume 140.4 Å³ per formula unit, formation energy -0.208 eV/atom